## Relaxed crystal structures (computed, ±0.03 eV per atom)

### SrV2As2O10
Space group P2_12_12_1 (No. 19), 60 atoms in the conventional cell
Cell: a = 4.902 Å, b = 12.493 Å, c = 12.685 Å
Sr ×4 at 0.7466 0.5047 0.7680; neighbours 7 O at 2.50–2.85 Å
V ×4 at 0.4979 0.8495 0.9932; neighbours 6 O at 1.64–2.07 Å
V ×4 at 0.7793 0.2586 0.0993; neighbours 6 O at 1.65–2.06 Å
As ×4 at 0.9561 0.0329 0.9987; neighbours 4 O at 1.67–1.70 Å
As ×4 at 0.2632 0.2619 0.2811; neighbours 4 O at 1.67–1.70 Å
O ×4 at 0.7549 0.7697 0.9673; neighbours 2 V at 1.64–1.97 Å
O ×4 at 0.0136 0.2875 0.0108; neighbours 2 V at 1.65–1.99 Å
O ×4 at 0.0904 0.1006 0.8955; neighbours 1 As at 1.69 Å, 1 V at 1.99 Å, 1 Sr at 2.52 Å
O ×4 at 0.9074 0.1063 0.1098; neighbours 1 As at 1.70 Å, 1 V at 2.01 Å, 1 Sr at 2.66 Å
O ×4 at 0.6679 0.9827 0.9488; neighbours 1 As at 1.67 Å, 1 V at 1.94 Å
O ×4 at 0.1736 0.9408 0.0449; neighbours 1 As at 1.68 Å, 1 V at 2.06 Å, 1 Sr at 2.50 Å
O ×4 at 0.5190 0.6860 0.7243; neighbours 1 As at 1.69 Å, 1 V at 1.99 Å, 1 Sr at 2.59 Å
O ×4 at 0.0241 0.7980 0.6967; neighbours 1 As at 1.67 Å, 1 V at 2.06 Å, 1 Sr at 2.85 Å
O ×4 at 0.1010 0.6351 0.8497; neighbours 1 As at 1.69 Å, 1 V at 2.07 Å, 1 Sr at 2.60 Å
O ×4 at 0.3263 0.8466 0.8537; neighbours 1 As at 1.70 Å, 1 V at 1.96 Å, 1 Sr at 2.53 Å
Volume 194.2 Å³ per formula unit, formation energy -33.93 eV per formula unit

### PbSb4Te7
Space group P-3m1 (No. 164), 12 atoms in the conventional cell
Cell: a = 4.288 Å, c = 23.928 Å
Sb ×2 at 0.3333 0.6667 0.5815; neighbours 6 Te at 3.00–3.15 Å
Sb ×2 at 0.3333 0.6667 0.8350; neighbours 6 Te at 2.99–3.15 Å
Te ×2 at 0.3333 0.6667 0.0838; neighbours 3 Sb at 3.15 Å, 3 Pb at 3.19 Å
Te ×2 at 0.3333 0.6667 0.3479; neighbours 3 Sb at 3.00 Å
Te ×2 at 0.0000 0.0000 0.7652; neighbours 3 Sb at 2.99 Å
Te ×1 at 0.0000 0.0000 0.5000; neighbours 6 Sb at 3.15 Å
Pb ×1 at 0.0000 0.0000 0.0000; neighbours 6 Te at 3.19 Å
Volume 381.0 Å³ per formula unit, formation energy -1.79 eV per formula unit